Relaxed crystal structures (computed, ±1.5 kcal/mol per atom)

PuCr2Si2
Space group I4/mmm (No. 139), 10 atoms in the conventional cell
Cell: a = 3.879 Å, c = 10.721 Å
Pu ×2 at 0.5000 0.5000 0.5000; neighbours 8 Si at 3.00 Å, 8 Cr at 3.31 Å, 4 Pu at 3.88 Å
Cr ×4 at 0.5000 0.0000 0.7500; neighbours 4 Si at 2.44 Å, 4 Cr at 2.74 Å, 4 Pu at 3.31 Å
Si ×4 at 0.0000 0.0000 0.6124; neighbours 1 Si at 2.41 Å, 4 Cr at 2.44 Å, 4 Pu at 3.00 Å
Volume 80.7 Å³ per formula unit, formation energy -45 kcal/mol

Rb3Cr
Space group P2_1/m (No. 11), 8 atoms in the conventional cell
Cell: a = 9.792 Å, b = 6.038 Å, c = 9.810 Å, β = 119.85 °
Rb ×2 at 0.7901 0.7500 0.4135; neighbours 3 Cr at 3.92–4.02 Å, 8 Rb at 4.51–4.69 Å
Rb ×2 at 0.5878 0.7500 0.8781; neighbours 3 Cr at 3.93–4.02 Å, 8 Rb at 4.51–4.68 Å
Rb ×2 at 0.1230 0.7500 0.2096; neighbours 3 Cr at 3.92–4.02 Å, 8 Rb at 4.51–4.69 Å
Cr ×2 at 0.8339 0.2500 0.1672; neighbours 9 Rb at 3.92–4.02 Å
Volume 251.5 Å³ per formula unit, formation energy 55 kcal/mol

Rb3Cr
Space group Pm-3m (No. 221), 4 atoms in the conventional cell
Cell: a = 6.154 Å
Rb ×3 at 0.0000 0.5000 0.5000; neighbours 8 Rb at 4.35 Å, 4 Cr at 4.35 Å
Cr ×1 at 0.0000 0.0000 0.0000; neighbours 12 Rb at 4.35 Å
Volume 233.1 Å³ per formula unit, formation energy 59 kcal/mol

RbCr5S8
Space group C2/m (No. 12), 28 atoms in the conventional cell
Cell: a = 17.794 Å, b = 3.458 Å, c = 8.632 Å, β = 104.72 °
Rb ×2 at 0.0000 0.5000 0.5000; neighbours 10 S at 3.34–3.57 Å
Cr ×4 at 0.2046 0.5000 0.3355; neighbours 6 S at 2.35–2.49 Å
Cr ×4 at 0.1585 0.5000 0.9785; neighbours 6 S at 2.34–2.50 Å
Cr ×2 at 0.0000 0.0000 0.0000; neighbours 6 S at 2.38–2.40 Å
S ×4 at 0.2616 0.5000 0.8431; neighbours 5 Cr at 2.41–2.50 Å
S ×4 at 0.3300 0.5000 0.5101; neighbours 3 Cr at 2.35 Å, 2 Rb at 3.50 Å
S ×4 at 0.4137 0.5000 0.1728; neighbours 3 Cr at 2.34–2.40 Å, 2 Rb at 3.34 Å
S ×4 at 0.0755 0.5000 0.1542; neighbours 4 Cr at 2.37–2.43 Å, 1 Rb at 3.57 Å
Volume 256.9 Å³ per formula unit, formation energy -335 kcal/mol

RbCr2S4
Space group I4_1md (No. 109), 28 atoms in the conventional cell
Cell: a = 8.184 Å, c = 9.033 Å
Rb ×4 at 0.5000 0.5000 0.2211; neighbours 8 S at 2.91–3.91 Å
Cr ×8 at 0.0000 0.2745 0.3821; neighbours 6 S at 2.37–2.59 Å
S ×8 at 0.0000 0.1853 0.1201; neighbours 3 Cr at 2.39–2.48 Å, 2 Rb at 2.91–3.91 Å
S ×8 at 0.8433 0.0000 0.3873; neighbours 3 Cr at 2.37–2.59 Å, 2 Rb at 2.91–3.28 Å
Volume 151.2 Å³ per formula unit, formation energy -114 kcal/mol

RbCr3S5
Space group C2/m (No. 12), 36 atoms in the conventional cell
Cell: a = 19.278 Å, b = 3.496 Å, c = 12.104 Å, β = 122.71 °
Rb ×4 at 0.7464 0.0000 0.3356; neighbours 8 S at 3.24–3.60 Å
Cr ×4 at 0.5162 0.5000 0.2702; neighbours 6 S at 2.36–2.50 Å
Cr ×4 at 0.6648 0.5000 0.8892; neighbours 6 S at 2.34–2.47 Å
Cr ×2 at 0.5000 0.0000 0.5000; neighbours 6 S at 2.38–2.47 Å
Cr ×2 at 0.5000 0.0000 0.0000; neighbours 6 S at 2.40 Å
S ×4 at 0.5936 0.0000 0.4201; neighbours 3 Cr at 2.38–2.47 Å, 3 Rb at 3.38–3.60 Å
S ×4 at 0.5750 0.0000 0.8921; neighbours 5 Cr at 2.42–2.50 Å
S ×4 at 0.4247 0.5000 0.3483; neighbours 4 Cr at 2.38–2.42 Å, 1 Rb at 3.36 Å
S ×4 at 0.5815 0.5000 0.1519; neighbours 3 Cr at 2.36–2.40 Å, 2 Rb at 3.24 Å
S ×4 at 0.2447 0.5000 0.8823; neighbours 3 Cr at 2.34–2.36 Å, 2 Rb at 3.24 Å
Volume 171.6 Å³ per formula unit, formation energy -223 kcal/mol

RbCr2S4
Space group P1 (No. 1), 14 atoms in the conventional cell
Cell: a = 6.991 Å, b = 6.993 Å, c = 7.112 Å, α = 69.31 °, β = 69.47 °, γ = 89.20 °
Rb ×1 at 0.4207 0.5785 0.9999; neighbours 8 S at 2.97–3.54 Å
Rb ×1 at 0.2865 0.7158 0.5005; neighbours 8 S at 2.98–3.86 Å
Cr ×1 at 0.4312 0.1679 0.6967; neighbours 5 S at 2.34–2.67 Å
Cr ×1 at 0.8689 0.1150 0.2432; neighbours 6 S at 2.41–2.47 Å
Cr ×1 at 0.8324 0.5687 0.3026; neighbours 5 S at 2.34–2.67 Å
Cr ×1 at 0.8848 0.1311 0.7568; neighbours 6 S at 2.42–2.47 Å
S ×1 at 0.0520 0.3052 0.3696; neighbours 3 Cr at 2.41–2.43 Å, 2 Rb at 3.01–3.86 Å
S ×1 at 0.1360 0.8982 0.8432; neighbours 1 S at 2.09 Å, 2 Cr at 2.47 Å, 2 Rb at 3.01–3.14 Å
S ×1 at 0.1014 0.8633 0.1585; neighbours 1 S at 2.09 Å, 2 Cr at 2.47 Å, 2 Rb at 3.01–3.15 Å
S ×1 at 0.0883 0.3179 0.8680; neighbours 3 Cr at 2.43–2.67 Å, 2 Rb at 2.99–3.53 Å
S ×1 at 0.5957 0.3240 0.3186; neighbours 3 Cr at 2.34–2.41 Å, 2 Rb at 2.97–3.77 Å
S ×1 at 0.6942 0.9479 0.6305; neighbours 3 Cr at 2.41–2.43 Å, 2 Rb at 3.01–3.83 Å
S ×1 at 0.6822 0.9118 0.1313; neighbours 3 Cr at 2.44–2.67 Å, 2 Rb at 2.98–3.54 Å
S ×1 at 0.6758 0.4047 0.6805; neighbours 3 Cr at 2.34–2.42 Å, 2 Rb at 2.98–3.75 Å
Volume 151.1 Å³ per formula unit, formation energy -124 kcal/mol

RbCr2S4
Space group Pca2_1 (No. 29), 56 atoms in the conventional cell
Cell: a = 11.366 Å, b = 8.257 Å, c = 12.403 Å
Rb ×4 at 0.0397 0.3384 0.6645; neighbours 10 S at 3.09–4.25 Å
Rb ×4 at 0.1074 0.8792 0.3339; neighbours 10 S at 3.01–4.11 Å
Cr ×4 at 0.1126 0.7788 0.6686; neighbours 5 S at 2.30–2.50 Å
Cr ×4 at 0.1441 0.3450 0.3325; neighbours 6 S at 2.36–2.48 Å
Cr ×4 at 0.1483 0.6164 0.9280; neighbours 5 S at 2.20–2.42 Å
Cr ×4 at 0.1585 0.1268 0.0229; neighbours 5 S at 2.32–2.63 Å
S ×4 at 0.0347 0.8131 0.8445; neighbours 3 Cr at 2.32–2.42 Å, 3 Rb at 3.01–4.25 Å
S ×4 at 0.0782 0.3183 0.1526; neighbours 3 Cr at 2.32–2.43 Å, 1 Rb at 3.14 Å
S ×4 at 0.9860 0.4723 0.9185; neighbours 2 Cr at 2.20–2.37 Å, 3 Rb at 3.26–3.44 Å
S ×4 at 0.9784 0.0183 0.0730; neighbours 2 Cr at 2.30–2.32 Å, 3 Rb at 3.16–3.73 Å
S ×4 at 0.2809 0.8218 0.5458; neighbours 3 Cr at 2.38–2.63 Å, 3 Rb at 3.32–3.82 Å
S ×4 at 0.2417 0.3910 0.5019; neighbours 3 Cr at 2.41–2.47 Å, 1 Rb at 3.09 Å
S ×4 at 0.2029 0.1463 0.8411; neighbours 2 Cr at 2.32–2.39 Å, 3 Rb at 3.09–3.53 Å
S ×4 at 0.2335 0.5750 0.7690; neighbours 3 Cr at 2.22–2.50 Å, 3 Rb at 3.20–3.78 Å
Volume 145.5 Å³ per formula unit, formation energy -110 kcal/mol